# Crystal structures (computed, machine-learned potential, ±6 kJ/mol per atom)

### Hf4W
Space group P-1 (No. 2), 10 atoms in the conventional cell
Cell: a = 5.739 Å, b = 5.765 Å, c = 7.553 Å, α = 69.18 °, β = 77.55 °, γ = 62.60 °
Hf ×2 at 0.0162 0.7436 0.8710; neighbours 3 W at 2.78–3.67 Å, 11 Hf at 2.86–4.00 Å
Hf ×2 at 0.1498 0.2491 0.6911; neighbours 3 W at 2.92–3.00 Å, 11 Hf at 3.12–3.46 Å
Hf ×2 at 0.7215 0.2146 0.5173; neighbours 4 W at 2.76–3.78 Å, 10 Hf at 2.98–3.66 Å
Hf ×2 at 0.5550 0.2631 0.9227; neighbours 3 W at 2.84–3.79 Å, 11 Hf at 3.04–3.66 Å
W ×2 at 0.6397 0.7337 0.6988; neighbours 13 Hf at 2.76–3.79 Å, 1 W at 3.46 Å
Volume 103.5 Å³ per formula unit, formation energy 49 kJ/mol

### Pu5Rh3
Space group P4/ncc (No. 130), 32 atoms in the conventional cell, origin choice 2
Cell: a = 10.979 Å, c = 5.740 Å
Pu ×4 at 0.7500 0.2500 0.5000; neighbours 10 Pu at 2.87–3.55 Å, 4 Rh at 2.89 Å
Pu ×16 at 0.0320 0.3341 0.2563; neighbours 6 Rh at 2.86–3.30 Å, 10 Pu at 3.07–4.65 Å
Rh ×4 at 0.7500 0.7500 0.4946; neighbours 2 Rh at 2.87 Å, 8 Pu at 2.94 Å
Rh ×8 at 0.9113 0.4113 0.7500; neighbours 10 Pu at 2.86–3.30 Å
Volume 173.0 Å³ per formula unit, formation energy −391 kJ/mol

### GeI2
Space group R-3m (No. 166), 9 atoms in the conventional cell
Cell: a = 4.192 Å, c = 20.462 Å
Ge ×3 at 0.0000 0.0000 0.0000; neighbours 6 I at 2.99 Å
I ×6 at 0.3333 0.6667 0.9145; neighbours 3 Ge at 2.99 Å
Volume 103.8 Å³ per formula unit, formation energy −89 kJ/mol
Same arrangement of atoms: CdBr2, FeCl2, ZnI2, MoO2